Relaxed crystal structure (computed, ±3 kJ/mol per atom)

Na2MgSiO4
Space group Pc (No. 7), 16 atoms in the conventional cell
Cell: a = 5.236 Å, b = 5.485 Å, c = 8.688 Å, β = 126.88 °
Na ×2 at 0.2633 0.6689 0.7503; neighbours 5 O at 2.29–2.94 Å
Na ×2 at 0.5154 0.8171 0.5057; neighbours 5 O at 2.24–2.99 Å
Mg ×2 at 0.9988 0.8145 0.9997; neighbours 4 O at 1.92–1.95 Å
Si ×2 at 0.7470 0.6866 0.2524; neighbours 4 O at 1.63 Å
O ×2 at 0.6963 0.2105 0.5595; neighbours 1 Si at 1.63 Å, 1 Mg at 1.95 Å, 2 Na at 2.29–2.34 Å
O ×2 at 0.0184 0.1559 0.9433; neighbours 1 Si at 1.64 Å, 1 Mg at 1.95 Å, 3 Na at 2.32–2.99 Å
O ×2 at 0.4100 0.7122 0.2232; neighbours 1 Si at 1.63 Å, 1 Mg at 1.92 Å, 2 Na at 2.24–2.29 Å
O ×2 at 0.8513 0.3991 0.2824; neighbours 1 Si at 1.64 Å, 1 Mg at 1.95 Å, 3 Na at 2.28–2.94 Å
Volume 99.8 Å³ per formula unit, formation energy -2164 kJ/mol

---

Relaxed crystal structures (±0.7 kcal/mol per atom)

### Na2Mg5Si12O30
Space group P-62c (No. 190), 98 atoms in the conventional cell
Cell: a = 10.130 Å, c = 14.107 Å
Na ×2; neighbours 9 O at 2.45–2.94 Å
Na ×2; neighbours 6 O at 2.84 Å
Mg ×4; neighbours 6 O at 2.08 Å
Mg ×6; neighbours 4 O at 1.93–1.96 Å
Si ×12; neighbours 4 O at 1.58–1.63 Å
Si ×12; neighbours 4 O at 1.58–1.64 Å
O ×12; neighbours 2 Si at 1.62–1.64 Å, 1 Na at 2.84 Å
O ×12; neighbours 2 Si at 1.62 Å
O ×12; neighbours 1 Si at 1.58 Å, 2 Mg at 1.96–2.08 Å, 1 Na at 2.94 Å
O ×12; neighbours 1 Si at 1.58 Å, 2 Mg at 1.93–2.08 Å
O ×6; neighbours 2 Si at 1.63 Å, 1 Na at 2.45 Å
O ×6; neighbours 2 Si at 1.61 Å
Volume 626.8 Å³ per formula unit, formation energy -3550 kcal/mol

### Na2MgSi5O12
Space group I4_1/acd (No. 142), 160 atoms in the conventional cell
Cell: a = 11.365 Å, c = 11.326 Å
Na ×16; neighbours 8 O at 2.24–2.42 Å
Mg ×8; neighbours 8 O at 2.14–2.38 Å
Si ×8; neighbours 4 O at 1.64 Å
Si ×16; neighbours 4 O at 1.62–1.64 Å
Si ×16; neighbours 6 O at 1.77–1.80 Å
O ×32; neighbours 2 Si at 1.64–1.80 Å, 1 Mg at 2.14 Å, 1 Na at 2.42 Å
O ×32; neighbours 2 Si at 1.62–1.77 Å, 2 Na at 2.24–2.38 Å
O ×32; neighbours 2 Si at 1.64–1.78 Å, 1 Na at 2.25 Å, 1 Mg at 2.38 Å
Volume 182.9 Å³ per formula unit, formation energy -1374 kcal/mol
Same arrangement of atoms: Li2MgSi5O12

### NaMg3Si4O12
Space group P2_1 (No. 4), 80 atoms in the conventional cell
Cell: a = 5.183 Å, b = 18.065 Å, c = 9.734 Å, β = 103.18 °
Na ×2; neighbours 7 O at 2.39–2.91 Å
Na ×2; neighbours 7 O at 2.22–2.79 Å
Mg ×2; neighbours 6 O at 1.96–2.15 Å
Mg ×2; neighbours 6 O at 1.98–2.13 Å
Mg ×2; neighbours 6 O at 2.06–2.23 Å
Mg ×2; neighbours 6 O at 1.95–2.14 Å
Mg ×2; neighbours 6 O at 1.96–2.11 Å
Mg ×2; neighbours 5 O at 2.00–2.27 Å
Si ×2; neighbours 4 O at 1.60–1.68 Å
Si ×2; neighbours 4 O at 1.56–1.68 Å
Si ×2; neighbours 4 O at 1.59–1.68 Å
Si ×2; neighbours 4 O at 1.56–1.66 Å
Si ×2; neighbours 4 O at 1.59–1.64 Å
Si ×2; neighbours 4 O at 1.60–1.64 Å
Si ×2; neighbours 4 O at 1.59–1.65 Å
Si ×2; neighbours 4 O at 1.59–1.64 Å
O ×2; neighbours 2 Si at 1.64 Å, 1 Na at 2.40 Å
O ×2; neighbours 1 O at 1.58 Å, 3 Mg at 1.96–2.23 Å
O ×2; neighbours 2 Si at 1.64–1.68 Å
O ×2; neighbours 2 Si at 1.62–1.66 Å, 2 Na at 2.61–2.91 Å
O ×2; neighbours 2 Si at 1.62–1.65 Å, 1 Na at 2.76 Å
O ×2; neighbours 2 Si at 1.62–1.65 Å, 1 Na at 2.63 Å
O ×2; neighbours 1 Si at 1.59 Å, 3 Mg at 2.06–2.15 Å
O ×2; neighbours 1 Si at 1.60 Å, 3 Mg at 2.09–2.13 Å
O ×2; neighbours 1 Si at 1.59 Å, 2 Mg at 1.95–2.09 Å, 1 Na at 2.41 Å
O ×2; neighbours 1 Si at 1.63 Å, 3 Mg at 2.00–2.10 Å
O ×2; neighbours 2 Si at 1.63–1.68 Å, 1 Mg at 2.27 Å
O ×2; neighbours 2 Si at 1.61–1.66 Å, 1 Na at 2.43 Å
O ×2; neighbours 1 Si at 1.60 Å, 2 Mg at 2.00–2.04 Å
O ×2; neighbours 1 Si at 1.56 Å, 1 Mg at 1.96 Å, 1 Na at 2.22 Å
O ×2; neighbours 1 Si at 1.59 Å, 2 Mg at 1.98–2.02 Å
O ×2; neighbours 1 Si at 1.56 Å, 1 Mg at 1.96 Å, 1 Na at 2.29 Å
O ×2; neighbours 1 Si at 1.60 Å, 2 Mg at 1.97–2.12 Å, 1 Na at 2.37 Å
O ×2; neighbours 1 Si at 1.63 Å, 3 Mg at 2.01–2.12 Å
O ×2; neighbours 2 Si at 1.63–1.68 Å, 1 Na at 2.58 Å
O ×2; neighbours 2 Si at 1.63–1.68 Å, 2 Na at 2.60–2.79 Å
O ×2; neighbours 1 O at 1.58 Å, 3 Mg at 1.96–2.21 Å
O ×2; neighbours 2 Si at 1.64 Å, 1 Na at 2.39 Å
O ×2; neighbours 1 Si at 1.59 Å, 3 Mg at 2.08–2.15 Å
O ×2; neighbours 1 Si at 1.59 Å, 3 Mg at 2.10–2.11 Å
Volume 221.9 Å³ per formula unit, formation energy -1404 kcal/mol

### Na15MgTa11Si18O72
Space group P1 (No. 1), 117 atoms in the conventional cell
Cell: a = 8.879 Å, b = 8.892 Å, c = 22.025 Å, α = 90.32 °, β = 90.08 °, γ = 119.95 °
Na: neighbours 6 to 8 O at 2.26–3.00 Å
Mg: neighbours 6 O at 2.03–2.18 Å
Ta: neighbours 6 O at 1.87–2.06 Å
Si: neighbours 4 O at 1.57–1.65 Å
O: neighbours 1 Si at 1.57–1.65 Å, 0 to 1 Ta at 1.87–2.06 Å, 0 to 3 Na at 2.26–3.00 Å, 0 to 1 Mg at 2.03–2.18 Å
Volume 1506.7 Å³ per formula unit, formation energy -8033 kcal/mol